Crystal structures (computed, from a machine-learned potential, ±0.05 eV per atom)

### Y2Co14Al3
Space group P6_3/mmc (No. 194), 38 atoms in the conventional cell
Cell: a = 8.361 Å, c = 8.181 Å
Y ×2 at 0.0000 0.0000 0.7500
Y ×2 at 0.6667 0.3333 0.2500
Al ×6 at 0.5000 0.0000 0.0000
Co ×4 at 0.6667 0.3333 0.8896
Co ×12 at 0.3718 0.0452 0.7500
Co ×12 at 0.8376 0.6752 0.0147
Volume 247.6 Å³ per formula unit, formation energy -3.93 eV per formula unit

### YbCoAl
Space group Amm2 (No. 38), 24 atoms in the conventional cell
Cell: a = 8.429 Å, b = 5.332 Å, c = 9.104 Å
Yb ×4 at 0.1985 0.5000 0.1662
Yb ×4 at 0.3249 0.5000 0.8309
Al ×4 at 0.2697 0.5000 0.5049
Al ×4 at 0.0000 0.7469 0.9126
Co ×2 at 0.0000 0.5000 0.6647
Co ×4 at 0.5000 0.2676 0.0895
Co ×2 at 0.5000 0.5000 0.3269
Volume 51.1 Å³ per formula unit, formation energy -0.74 eV per formula unit

### Co2ZnAl
Space group Fm-3m (No. 225), 16 atoms in the conventional cell
Cell: a = 5.717 Å
Al ×4 at 0.0000 0.0000 0.5000
Zn ×4 at 0.0000 0.0000 0.0000
Co ×8 at 0.7500 0.7500 0.7500
Volume 46.7 Å³ per formula unit, formation energy -1.17 eV per formula unit

Crystal structures (±5 kJ/mol per atom)

### Zr3Co8Al
Space group R3m (No. 160), 36 atoms in the conventional cell
Cell: a = 4.837 Å, c = 23.812 Å
Zr ×3; neighbours 12 Co at 2.83–2.89 Å, 4 Zr at 3.02 Å
Zr ×3; neighbours 12 Co at 2.78–2.99 Å, 1 Al at 2.90 Å, 3 Zr at 3.02 Å
Zr ×3; neighbours 12 Co at 2.75–2.88 Å, 3 Al at 2.92 Å, 1 Zr at 3.04 Å
Al ×3; neighbours 12 Co at 2.78–2.86 Å, 4 Zr at 2.90–2.92 Å
Co ×9; neighbours 6 Co at 2.40–2.45 Å, 4 Zr at 2.75–2.89 Å, 2 Al at 2.86 Å
Co ×9; neighbours 6 Co at 2.40–2.43 Å, 1 Al at 2.78 Å, 5 Zr at 2.83–2.99 Å
Co ×3; neighbours 6 Co at 2.40–2.43 Å, 3 Zr at 2.82 Å, 3 Al at 2.82 Å
Co ×3; neighbours 6 Co at 2.43 Å, 6 Zr at 2.84–2.86 Å
Volume 160.8 Å³ per formula unit, formation energy −380 kJ/mol
Same arrangement of atoms: Zr3TaFe8, LaTh3Ru8, Tb3HoCo8, Hf3Mo8Al

---

### Zr6Co7Al16
Space group Fm-3m (No. 225), 116 atoms in the conventional cell
Cell: a = 12.004 Å
Zr ×24; neighbours 8 Al at 2.82–3.01 Å, 5 Co at 3.07–3.66 Å, 4 Zr at 3.32 Å
Al ×32; neighbours 4 Co at 2.47–2.65 Å, 6 Al at 2.72–2.85 Å, 3 Zr at 3.01 Å
Al ×32; neighbours 3 Co at 2.45 Å, 6 Al at 2.72–2.90 Å, 3 Zr at 2.82 Å
Co ×4; neighbours 8 Al at 2.47 Å, 6 Zr at 3.66 Å
Co ×24; neighbours 8 Al at 2.45–2.65 Å, 4 Zr at 3.07 Å
Volume 432.5 Å³ per formula unit, formation energy −1635 kJ/mol
Same arrangement of atoms: Ta6Fe16Si7, Hf6Cu7Zn16, Zr6Pd7Al16, Sc6Ni16Si7

---

### Zr2CoAl3
Space group R-3m (No. 166), 18 atoms in the conventional cell
Cell: a = 5.240 Å, c = 12.451 Å
Zr ×6; neighbours 9 Al at 2.97–3.07 Å, 3 Co at 3.06 Å, 4 Zr at 3.18 Å
Al ×9; neighbours 2 Co at 2.57 Å, 4 Al at 2.62 Å, 6 Zr at 2.97–3.07 Å
Co ×3; neighbours 6 Al at 2.57 Å, 6 Zr at 3.06 Å
Volume 98.7 Å³ per formula unit, formation energy −321 kJ/mol
Same arrangement of atoms: Zr2NiAl3, Li2Cu3Ge, Li2Cu3Ga, Dy2CuAl3

---

### Zr6CoAl2
Space group P-62m (No. 189), 9 atoms in the conventional cell
Cell: a = 7.906 Å, c = 3.321 Å
Zr ×3; neighbours 4 Al at 2.93 Å, 1 Co at 3.16 Å, 12 Zr at 3.22–4.18 Å
Zr ×3; neighbours 2 Co at 2.59 Å, 2 Al at 3.01 Å, 10 Zr at 3.22–3.45 Å
Al ×2; neighbours 9 Zr at 2.93–3.01 Å
Co ×1; neighbours 9 Zr at 2.59–3.16 Å, 2 Co at 3.32 Å
Volume 179.8 Å³ per formula unit, formation energy −313 kJ/mol
Same arrangement of atoms: Zr6FeAl2, Hf6FeGa2